# Crystal structures (calculated, machine-learned potential, ±5 kJ/mol per atom)

### MgTeI6O6
Space group P1 (No. 1), 56 atoms in the conventional cell
Cell: a = 10.131 Å, b = 10.902 Å, c = 11.223 Å, α = 87.85 °, β = 89.84 °, γ = 88.44 °
Mg ×1; neighbours 6 O at 2.06–2.12 Å
Mg ×1; neighbours 6 O at 2.05–2.15 Å
Mg ×1; neighbours 5 O at 1.99–2.07 Å
Mg ×1; neighbours 6 O at 2.08–2.15 Å
Te ×1; neighbours 5 I at 2.84–3.27 Å
Te ×1; neighbours 4 I at 2.85–3.25 Å
Te ×1; neighbours 3 I at 2.84–2.92 Å
Te ×1; neighbours 3 I at 2.82–3.08 Å
I ×1; neighbours 2 O at 1.96–2.33 Å, 1 Te at 2.91 Å
I ×1; neighbours 1 O at 1.98 Å
I ×1; neighbours 2 O at 1.92–2.38 Å, 1 Te at 2.84 Å
I ×1; neighbours 1 O at 1.94 Å, 1 Te at 3.08 Å
I ×1; neighbours 1 O at 1.98 Å
I ×1; neighbours 2 O at 2.03–2.31 Å, 1 I at 3.21 Å
I ×1; neighbours 1 O at 1.90 Å, 1 Te at 2.87 Å, 1 I at 3.32 Å
I ×1; neighbours 2 O at 2.08–2.13 Å, 1 Te at 2.87 Å, 1 I at 3.32 Å
I ×1; neighbours 1 O at 1.86 Å, 1 Te at 2.91 Å
I ×1; neighbours 2 O at 2.10–2.17 Å, 1 Te at 3.12 Å, 1 I at 3.32 Å
I ×1; neighbours 2 O at 1.84–1.87 Å, 1 Te at 3.13 Å
I ×1; neighbours 2 O at 1.94–2.40 Å, 2 Te at 2.82–3.20 Å
I ×1; neighbours 2 O at 2.10–2.14 Å, 1 Te at 2.85 Å, 1 I at 3.32 Å
I ×1; neighbours 1 O at 1.97 Å, 1 I at 3.25 Å
I ×1; neighbours 1 O at 1.89 Å, 2 I at 2.93–3.21 Å
I ×1; neighbours 1 O at 1.98 Å, 1 I at 3.32 Å
I ×1; neighbours 2 O at 1.98–2.44 Å, 1 Te at 2.84 Å
I ×1; neighbours 1 O at 1.90 Å, 1 Te at 2.92 Å, 1 I at 3.25 Å
I ×1; neighbours 1 O at 1.88 Å, 1 I at 3.16 Å
I ×1; neighbours 1 O at 1.98 Å
I ×1; neighbours 2 O at 1.93–2.28 Å, 1 I at 2.93 Å
I ×1; neighbours 2 O at 2.07–2.27 Å, 1 Te at 3.25 Å, 1 I at 3.32 Å
I ×1; neighbours 1 O at 1.95 Å, 1 Te at 3.27 Å
I ×1; neighbours 2 O at 1.90–2.37 Å, 1 I at 3.16 Å
O ×1; neighbours 1 I at 1.97 Å, 1 Mg at 2.12 Å
O ×1; neighbours 1 Mg at 2.03 Å, 2 I at 2.13–2.14 Å
O ×1; neighbours 2 I at 1.98–2.31 Å, 1 Mg at 2.05 Å
O ×1; neighbours 1 I at 1.89 Å, 1 Mg at 2.06 Å
O ×1; neighbours 1 I at 1.90 Å, 1 Mg at 2.08 Å
O ×1; neighbours 2 I at 1.98–2.40 Å, 1 Mg at 2.15 Å
O ×1; neighbours 2 I at 1.98–2.17 Å, 1 Mg at 2.12 Å
O ×1; neighbours 1 I at 1.88 Å, 1 Mg at 2.07 Å
O ×1; neighbours 2 I at 1.96–2.27 Å, 1 Mg at 2.15 Å
O ×1; neighbours 1 I at 1.93 Å, 1 Mg at 2.08 Å
O ×1; neighbours 1 I at 1.90 Å, 1 Mg at 1.99 Å
O ×1; neighbours 2 I at 1.95–2.38 Å, 1 Mg at 2.09 Å
O ×1; neighbours 2 I at 1.98–2.44 Å, 1 Mg at 2.09 Å
O ×1; neighbours 2 I at 1.87–2.33 Å
O ×1; neighbours 1 I at 1.94 Å, 1 Mg at 2.14 Å
O ×1; neighbours 1 I at 1.92 Å, 1 Mg at 2.10 Å
O ×1; neighbours 2 I at 2.03–2.28 Å, 1 Mg at 2.08 Å
O ×1; neighbours 2 I at 1.98–2.37 Å, 1 Mg at 2.10 Å
O ×1; neighbours 2 I at 2.07 Å, 1 Mg at 2.11 Å
O ×1; neighbours 1 I at 1.90 Å, 1 Mg at 2.03 Å
O ×1; neighbours 2 I at 2.10 Å, 1 Mg at 2.12 Å
O ×1; neighbours 1 I at 1.86 Å, 1 Mg at 2.07 Å
O ×1; neighbours 1 I at 1.94 Å, 1 Mg at 2.01 Å
O ×1; neighbours 1 I at 1.84 Å, 1 Mg at 2.06 Å
Volume 309.6 Å³ per formula unit, formation energy -475 kJ/mol

### LiSr2Hg
Space group P4/mmm (No. 123), 4 atoms in the conventional cell
Cell: a = 5.642 Å, c = 4.057 Å
Sr ×2; neighbours 4 Hg at 3.47 Å, 4 Li at 3.47 Å, 6 Sr at 3.99–4.06 Å
Li ×1; neighbours 8 Sr at 3.47 Å
Hg ×1; neighbours 8 Sr at 3.47 Å
Volume 129.1 Å³ per formula unit, formation energy -107 kJ/mol

### RbBiO3
Space group Pm-3m (No. 221), 5 atoms in the conventional cell
Cell: a = 4.196 Å
Rb ×1; neighbours 12 O at 2.97 Å
Bi ×1; neighbours 6 O at 2.10 Å
O ×3; neighbours 2 Bi at 2.10 Å, 4 Rb at 2.97 Å
Volume 73.9 Å³ per formula unit, formation energy -556 kJ/mol

### MgTi5O10
Space group P2_1 (No. 4), 32 atoms in the conventional cell
Cell: a = 5.204 Å, b = 9.955 Å, c = 7.478 Å, β = 109.24 °
Mg ×2; neighbours 6 O at 1.99–2.20 Å
Ti ×2; neighbours 6 O at 1.90–2.11 Å
Ti ×2; neighbours 6 O at 1.85–2.08 Å
Ti ×2; neighbours 6 O at 1.80–2.19 Å
Ti ×2; neighbours 6 O at 1.76–2.18 Å
Ti ×2; neighbours 6 O at 1.94–2.13 Å
O ×2; neighbours 2 Ti at 1.76–2.04 Å, 1 Mg at 1.99 Å
O ×2; neighbours 2 Ti at 1.80–1.98 Å, 1 Mg at 2.00 Å
O ×2; neighbours 3 Ti at 1.95–2.11 Å, 1 Mg at 2.20 Å
O ×2; neighbours 3 Ti at 1.91–2.08 Å, 1 Mg at 2.17 Å
O ×2; neighbours 3 Ti at 1.98–2.07 Å, 1 Mg at 2.06 Å
O ×2; neighbours 3 Ti at 1.85–2.01 Å
O ×2; neighbours 3 Ti at 1.90–1.97 Å
O ×2; neighbours 4 Ti at 1.96–2.19 Å
O ×2; neighbours 4 Ti at 1.92–2.18 Å
O ×2; neighbours 3 Ti at 2.02–2.05 Å, 1 Mg at 2.06 Å
Volume 182.9 Å³ per formula unit, formation energy -4981 kJ/mol

### MoWBC
Space group Cmcm (No. 63), 16 atoms in the conventional cell
Cell: a = 3.103 Å, b = 17.368 Å, c = 3.056 Å
B ×4; neighbours 2 B at 1.84 Å, 6 W at 2.30–2.35 Å, 1 Mo at 2.67 Å
Mo ×4; neighbours 5 C at 2.16–2.18 Å, 1 B at 2.67 Å, 4 W at 2.91 Å, 8 Mo at 3.06–3.18 Å
W ×4; neighbours 1 C at 2.08 Å, 6 B at 2.30–2.35 Å, 4 Mo at 2.91 Å, 6 W at 2.94–3.10 Å
C ×4; neighbours 1 W at 2.08 Å, 5 Mo at 2.16–2.18 Å
Volume 41.2 Å³ per formula unit, formation energy -69 kJ/mol

### Mg2Sn
Space group Amm2 (No. 38), 12 atoms in the conventional cell
Cell: a = 4.864 Å, b = 3.329 Å, c = 17.129 Å
Mg ×2; neighbours 2 Sn at 3.02 Å, 10 Mg at 3.08–3.37 Å
Mg ×2; neighbours 4 Sn at 3.05 Å, 8 Mg at 3.09–3.33 Å
Mg ×2; neighbours 6 Sn at 3.16–3.19 Å, 6 Mg at 3.30–3.37 Å
Mg ×2; neighbours 8 Mg at 3.08–3.33 Å, 4 Sn at 3.14 Å
Sn ×2; neighbours 8 Mg at 3.02–3.16 Å, 2 Sn at 3.33 Å
Sn ×2; neighbours 8 Mg at 3.05–3.19 Å, 2 Sn at 3.33 Å
Volume 69.3 Å³ per formula unit, formation energy -22 kJ/mol